## Crystal structure (computed, ±0.05 eV per atom)

### Co3H2Se3O10
Space group P-1 (No. 2), 36 atoms in the conventional cell
Cell: a = 8.056 Å, b = 8.176 Å, c = 8.495 Å, α = 69.37 °, β = 62.89 °, γ = 67.38 °
Co ×1; neighbours 6 O at 2.03–2.18 Å
Co ×1; neighbours 6 O at 2.05–2.14 Å
Co ×2; neighbours 6 O at 2.03–2.16 Å
Co ×2; neighbours 6 O at 1.98–2.39 Å
H ×2; neighbours 1 O at 0.97 Å
H ×2; neighbours 1 O at 0.98 Å
Se ×2; neighbours 3 O at 1.70–1.73 Å
Se ×2; neighbours 3 O at 1.66–1.72 Å
Se ×2; neighbours 3 O at 1.69–1.71 Å
O ×2; neighbours 1 Se at 1.70 Å, 2 Co at 2.13 Å
O ×2; neighbours 1 Se at 1.70 Å, 2 Co at 1.99–2.06 Å
O ×2; neighbours 1 Se at 1.70 Å, 2 Co at 2.10–2.18 Å
O ×2; neighbours 1 Se at 1.73 Å, 3 Co at 2.14–2.39 Å
O ×2; neighbours 1 Se at 1.69 Å, 1 Co at 1.98 Å
O ×2; neighbours 1 Se at 1.66 Å, 1 Co at 2.05 Å
O ×2; neighbours 1 Se at 1.71 Å, 2 Co at 2.07–2.10 Å
O ×2; neighbours 1 Se at 1.72 Å, 2 Co at 2.06–2.11 Å
O ×2; neighbours 1 Se at 1.71 Å, 2 Co at 2.03–2.16 Å
O ×2; neighbours 2 H at 0.97 Å, 1 Co at 2.03 Å
Volume 224.5 Å³ per formula unit, formation energy -20.38 eV per formula unit